Crystal structure (computed, machine-learned potential, ±0.05 eV per atom)

TmAg
Space group Pm-3m (No. 221), 2 atoms in the conventional cell
Cell: a = 3.554 Å
Tm ×1 at 0.5000 0.5000 0.5000
Ag ×1 at 0.0000 0.0000 0.0000
Volume 44.9 Å³ per formula unit, formation energy -0.61 eV per formula unit
Same arrangement of atoms: ZrIr, HfRu, LuIr, NiGa